Bond lengths by coordination number (computed)

{"bond": "Pr–Br", "neighbours": "4", "average length, median (Å)": "3.10", "average length, middle 80% (Å)": "3.09–3.11", "crystals": "7", "example": "Pr3PtBr3"}
{"bond": "Pr–Br", "neighbours": "5", "average length, median (Å)": "3.02", "average length, middle 80% (Å)": "3.00–3.09", "crystals": "4", "example": "Pr6RuBr10"}
{"bond": "Pr–Br", "neighbours": "6", "average length, median (Å)": "2.84", "average length, middle 80% (Å)": "2.84–2.85", "crystals": "14", "example": "Rb2AgPrBr6"}